## Relaxed crystal structures (calculated, machine-learned potential, ±5 kJ/mol per atom)

Mg14CeTi
Space group P-6m2 (No. 187), 16 atoms in the conventional cell
Cell: a = 6.513 Å, c = 10.180 Å
Ce ×1; neighbours 12 Mg at 3.25 Å
Mg ×3; neighbours 10 Mg at 3.08–3.29 Å, 2 Ti at 3.26 Å
Mg ×3; neighbours 10 Mg at 3.09–3.42 Å, 2 Ce at 3.26 Å
Mg ×6; neighbours 1 Ti at 3.06 Å, 10 Mg at 3.08–3.28 Å, 1 Ce at 3.25 Å
Mg ×2; neighbours 12 Mg at 3.13–3.26 Å
Ti ×1; neighbours 12 Mg at 3.06–3.26 Å
Volume 373.9 Å³ per formula unit, formation energy 104 kJ/mol

Mg6CeTi
Space group P2/m (No. 10), 8 atoms in the conventional cell
Cell: a = 6.084 Å, b = 4.891 Å, c = 6.462 Å, β = 105.35 °
Ce ×1; neighbours 2 Ti at 3.04 Å, 12 Mg at 3.24–3.81 Å, 2 Ce at 4.89 Å
Mg ×2; neighbours 8 Mg at 2.97–3.42 Å, 1 Ti at 3.01 Å, 2 Ce at 3.36–3.81 Å
Mg ×2; neighbours 6 Mg at 2.96–3.23 Å, 2 Ce at 3.24 Å, 2 Ti at 3.35 Å
Mg ×2; neighbours 8 Mg at 2.96–3.42 Å, 2 Ti at 3.19 Å, 2 Ce at 3.37 Å
Ti ×1; neighbours 10 Mg at 3.01–3.35 Å, 2 Ce at 3.04 Å
Volume 185.4 Å³ per formula unit, formation energy 61 kJ/mol

Mg6CeTi
Space group P-6m2 (No. 187), 8 atoms in the conventional cell
Cell: a = 6.501 Å, c = 5.076 Å
Ce ×1; neighbours 12 Mg at 3.19–3.25 Å, 6 Ti at 4.53 Å, 2 Ce at 5.08 Å
Mg ×3; neighbours 8 Mg at 3.15–3.35 Å, 2 Ce at 3.19 Å, 2 Ti at 3.25 Å
Mg ×3; neighbours 2 Ti at 3.12 Å, 8 Mg at 3.14–3.36 Å, 2 Ce at 3.25 Å
Ti ×1; neighbours 12 Mg at 3.12–3.25 Å, 6 Ce at 4.53 Å
Volume 185.8 Å³ per formula unit, formation energy 56 kJ/mol

Mg6CeV
Space group Amm2 (No. 38), 16 atoms in the conventional cell
Cell: a = 5.130 Å, b = 6.119 Å, c = 11.944 Å
Ce ×2; neighbours 2 V at 3.07 Å, 14 Mg at 3.20–4.25 Å
Mg ×4; neighbours 8 Mg at 3.06–3.33 Å, 2 V at 3.16–3.55 Å, 2 Ce at 3.32–3.39 Å
Mg ×4; neighbours 6 Mg at 2.98–3.18 Å, 2 V at 3.13 Å, 2 Ce at 3.25 Å
Mg ×2; neighbours 2 V at 3.09 Å, 8 Mg at 3.09–3.33 Å, 4 Ce at 4.25 Å
Mg ×2; neighbours 8 Mg at 3.09–3.18 Å, 2 Ce at 3.20 Å
V ×2; neighbours 2 Ce at 3.07 Å, 10 Mg at 3.09–3.55 Å
Volume 187.4 Å³ per formula unit, formation energy 141 kJ/mol

Mg6CeY
Space group P-6m2 (No. 187), 8 atoms in the conventional cell
Cell: a = 6.737 Å, c = 5.194 Å
Ce ×1; neighbours 12 Mg at 3.28–3.37 Å, 6 Y at 4.68 Å
Y ×1; neighbours 12 Mg at 3.27–3.37 Å, 6 Ce at 4.68 Å
Mg ×3; neighbours 8 Mg at 3.21–3.47 Å, 2 Ce at 3.28 Å, 2 Y at 3.37 Å
Mg ×3; neighbours 8 Mg at 3.21–3.44 Å, 2 Y at 3.27 Å, 2 Ce at 3.37 Å
Volume 204.1 Å³ per formula unit, formation energy -69 kJ/mol

Mg5CeY4
Space group P4/mmm (No. 123), 10 atoms in the conventional cell
Cell: a = 3.801 Å, c = 19.101 Å
Ce ×1; neighbours 8 Mg at 3.37 Å, 4 Ce at 3.80 Å, 2 Y at 3.89 Å
Y ×2; neighbours 8 Mg at 3.27 Å, 5 Y at 3.77–3.80 Å, 1 Ce at 3.89 Å
Y ×2; neighbours 8 Mg at 3.28 Å, 6 Y at 3.77–3.80 Å
Mg ×2; neighbours 4 Y at 3.27 Å, 4 Ce at 3.37 Å
Mg ×2; neighbours 8 Y at 3.28 Å
Mg ×1; neighbours 8 Y at 3.28 Å
Volume 275.9 Å³ per formula unit, formation energy -117 kJ/mol

Mg2YbCe
Space group Fm-3m (No. 225), 16 atoms in the conventional cell
Cell: a = 7.796 Å
Yb ×4; neighbours 8 Mg at 3.38 Å, 6 Ce at 3.90 Å
Ce ×4; neighbours 8 Mg at 3.38 Å, 6 Yb at 3.90 Å
Mg ×8; neighbours 4 Ce at 3.38 Å, 4 Yb at 3.38 Å
Volume 118.5 Å³ per formula unit, formation energy -34 kJ/mol

Mg14CeZn
Space group P-6m2 (No. 187), 16 atoms in the conventional cell
Cell: a = 6.487 Å, c = 10.237 Å
Ce ×1; neighbours 12 Mg at 3.25 Å
Mg ×3; neighbours 10 Mg at 3.10–3.31 Å, 2 Zn at 3.24 Å
Mg ×3; neighbours 10 Mg at 3.07–3.42 Å, 2 Ce at 3.25 Å
Mg ×6; neighbours 1 Zn at 3.06 Å, 10 Mg at 3.10–3.29 Å, 1 Ce at 3.25 Å
Mg ×2; neighbours 12 Mg at 3.13–3.25 Å
Zn ×1; neighbours 12 Mg at 3.06–3.24 Å
Volume 373.1 Å³ per formula unit, formation energy 21 kJ/mol